## Relaxed crystal structures (computed, machine-learned potential, ±3 kJ/mol per atom)

### CdBi2GeO6
Space group Pbcn (No. 60), 40 atoms in the conventional cell
Cell: a = 10.466 Å, b = 10.049 Å, c = 5.579 Å
Cd ×4 at 0.5000 0.3866 0.7500; neighbours 6 O at 2.21–2.57 Å
Ge ×4 at 0.5000 0.8498 0.7500; neighbours 4 O at 1.75–1.76 Å
Bi ×8 at 0.7591 0.6096 0.7159; neighbours 6 O at 2.13–2.84 Å
O ×8 at 0.3772 0.9491 0.6281; neighbours 1 Ge at 1.76 Å, 2 Bi at 2.21–2.36 Å
O ×8 at 0.4274 0.2472 0.4708; neighbours 1 Ge at 1.75 Å, 1 Cd at 2.23 Å, 2 Bi at 2.64–2.84 Å
O ×8 at 0.6483 0.4712 0.5141; neighbours 2 Bi at 2.13–2.18 Å, 2 Cd at 2.21–2.57 Å
Volume 146.7 Å³ per formula unit, formation energy -1449 kJ/mol

### BaCaCo4O7
Space group Pna2_1 (No. 33), 52 atoms in the conventional cell
Cell: a = 11.015 Å, b = 6.267 Å, c = 10.155 Å
Ba ×4 at 0.1641 0.0008 0.9974; neighbours 12 O at 2.71–3.55 Å
Ca ×4 at 0.8275 0.0052 0.1260; neighbours 6 O at 2.28–2.37 Å
Co ×4 at 0.4191 0.7348 0.8185; neighbours 4 O at 1.82–1.95 Å
Co ×4 at 0.1722 0.4991 0.8107; neighbours 4 O at 1.91–2.01 Å
Co ×4 at 0.5885 0.7514 0.3077; neighbours 4 O at 1.91–2.01 Å
Co ×4 at 0.5015 0.9950 0.5568; neighbours 4 O at 1.83–1.93 Å
O ×4 at 0.5000 0.9860 0.7464; neighbours 4 Co at 1.93–2.01 Å
O ×4 at 0.8473 0.5597 0.4978; neighbours 2 Co at 1.83–1.95 Å, 1 Ca at 2.35 Å, 2 Ba at 2.76–3.51 Å
O ×4 at 0.7382 0.7110 0.2156; neighbours 2 Co at 1.91 Å, 1 Ca at 2.28 Å, 2 Ba at 2.71–3.55 Å
O ×4 at 0.2570 0.7717 0.7907; neighbours 2 Co at 1.82–1.96 Å, 1 Ca at 2.37 Å, 2 Ba at 2.74–3.54 Å
O ×4 at 0.3901 0.2045 0.9969; neighbours 2 Co at 1.83–1.95 Å, 1 Ca at 2.35 Å, 2 Ba at 2.80–3.54 Å
O ×4 at 0.5517 0.2648 0.5025; neighbours 2 Co at 1.86–1.90 Å, 1 Ca at 2.37 Å, 2 Ba at 2.80–3.55 Å
O ×4 at 0.4942 0.4969 0.2667; neighbours 2 Co at 1.82–1.95 Å, 1 Ca at 2.33 Å, 2 Ba at 2.92–3.31 Å
Volume 175.2 Å³ per formula unit, formation energy -2312 kJ/mol